## Polymorphs of AsN3S4 (calculated, ±1.2 kcal/mol)

1) P2_1/c, 161.8 Å³ per formula unit, energy above the lowest 81.5 kcal/mol
   As: 1 N at 1.72 Å, 1 S at 2.32 Å
   S: 2 N at 1.57 Å
   S: 1 N at 1.64 Å, 1 As at 2.32 Å
   S: 1 N at 1.72 Å, 1 S at 2.13 Å
   S: 1 N at 1.73 Å, 1 S at 2.15 Å
   N: 1 S at 1.64 Å, 1 As at 1.72 Å
   N: 2 S at 1.57–1.72 Å
   N: 2 S at 1.57–1.73 Å

2) P2_1/c, 165.1 Å³ per formula unit, energy above the lowest 116.1 kcal/mol
   As: 1 N at 1.86 Å, 2 S at 2.25–2.29 Å
   S: 2 N at 1.64 Å, 1 S at 2.35 Å
   S: 2 N at 1.65 Å, 1 S at 2.35 Å
   S: 1 S at 2.10 Å, 1 As at 2.29 Å
   S: 1 S at 2.10 Å, 1 As at 2.25 Å
   N: 1 As at 1.86 Å
   N: 2 S at 1.64 Å
   N: 2 S at 1.65 Å

3) P2_12_12_1, 194.9 Å³ per formula unit, energy above the lowest 0.0 kcal/mol
   As: 1 N at 1.66 Å
   S: 2 S at 2.06 Å
   S: 1 N at 1.55 Å
   S: 2 S at 2.06 Å
   S: 2 S at 2.06 Å
   N: 1 S at 1.55 Å, 1 As at 1.66 Å
   N: 1 N at 1.10 Å
   N: 1 N at 1.10 Å

* * *

## Polymorphs of AsN2O4 (±1.1 kcal/mol)

a) P1, 113.3 Å³ per formula unit, relative energy 0.0 kcal/mol; a = 4.648 Å, b = 9.680 Å, c = 10.283 Å, α = 89.3 °, β = 89.8 °, γ = 78.3 °
   As: 3 O at 1.76–1.85 Å
   N: 1 to 2 O at 1.15–1.45 Å
   O: 0 to 2 As at 1.76–1.85 Å, 0 to 1 N at 1.15–1.45 Å

b) P-1, 117.5 Å³ per formula unit, relative energy 15.1 kcal/mol; a = 6.243 Å, b = 6.806 Å, c = 11.555 Å, α = 73.6 °, β = 86.5 °, γ = 87.5 °
   As: 2 to 3 O at 1.62–1.84 Å
   N: 1 to 2 O at 1.15–1.46 Å
   O: 0 to 2 As at 1.62–1.84 Å, 0 to 1 N at 1.15–1.46 Å